Relaxed crystal structures (computed, machine-learned potential, ±0.03 eV per atom)

MoS2
Space group F-43m (No. 216), 48 atoms in the conventional cell
Cell: a = 9.497 Å
Mo ×16 at 0.1420 0.8580 0.8580
S ×16 at 0.6138 0.6138 0.3862
S ×16 at 0.6198 0.3802 0.1198
Volume 53.5 Å³ per formula unit, formation energy -2.05 eV per formula unit
Same arrangement of atoms: CrSe2, PrI2, CrS2

MoS2
Space group P-3m1 (No. 164), 6 atoms in the conventional cell
Cell: a = 3.145 Å, c = 19.772 Å
Mo ×2 at 0.6667 0.3333 0.1551
S ×2 at 0.3333 0.6667 0.2341
S ×2 at 0.6667 0.3333 0.9240
Volume 84.7 Å³ per formula unit, formation energy -2.77 eV per formula unit
Same arrangement of atoms: MoSe2, WSe2

MoS2
Space group P-6m2 (No. 187), 3 atoms in the conventional cell
Cell: a = 3.144 Å, c = 13.758 Å
Mo ×1 at 0.0000 0.0000 0.0000
S ×2 at 0.3333 0.6667 0.1137
Volume 117.8 Å³ per formula unit, formation energy -2.66 eV per formula unit

MoS2
Space group P-3m1 (No. 164), 3 atoms in the conventional cell
Cell: a = 3.169 Å, c = 6.013 Å
Mo ×1 at 0.0000 0.0000 0.5000
S ×2 at 0.3333 0.6667 0.2373
Volume 52.3 Å³ per formula unit, formation energy -1.99 eV per formula unit
Same arrangement of atoms: TaSe2

Mo6SbS8
Space group R-3 (No. 148), 45 atoms in the conventional cell
Cell: a = 9.108 Å, c = 11.201 Å
Sb ×3 at 0.6667 0.3333 0.3333
Mo ×18 at 0.3151 0.4889 0.2666
S ×6 at 0.3333 0.6667 0.4294
S ×18 at 0.3782 0.9991 0.2513
Volume 268.3 Å³ per formula unit, formation energy -10.10 eV per formula unit
Same arrangement of atoms: CdMo6S8, LiMo6S8

Mo6SbS12
Space group P1 (No. 1), 19 atoms in the conventional cell
Cell: a = 6.927 Å, b = 7.371 Å, c = 9.272 Å, α = 88.11 °, β = 71.17 °, γ = 63.71 °
Sb ×1 at 0.0786 0.7280 0.9942
Mo ×1 at 0.1384 0.8768 0.7413
Mo ×1 at 0.7968 0.1524 0.0619
Mo ×1 at 0.1208 0.2474 0.7652
Mo ×1 at 0.0185 0.8597 0.2709
Mo ×1 at 0.2408 0.0275 0.9995
Mo ×1 at 0.7525 0.2073 0.7489
S ×1 at 0.4180 0.8141 0.1812
S ×1 at 0.4969 0.1962 0.9797
S ×1 at 0.3615 0.4174 0.6812
S ×1 at 0.6311 0.3708 0.2991
S ×1 at 0.9689 0.3743 0.0162
S ×1 at 0.8138 0.6658 0.3717
S ×1 at 0.4520 0.9290 0.7213
S ×1 at 0.6176 0.1003 0.3207
S ×1 at 0.8160 0.4794 0.6911
S ×1 at 0.1554 0.5221 0.3257
S ×1 at 0.1618 0.1039 0.2703
S ×1 at 0.9606 0.9275 0.5600
Volume 398.3 Å³ per formula unit, formation energy -4.72 eV per formula unit

MoSeS
Space group P3m1 (No. 156), 12 atoms in the conventional cell
Cell: a = 3.208 Å, c = 33.925 Å
Mo ×1 at 0.0000 0.0000 0.1007
Mo ×1 at 0.0000 0.0000 0.4650
Mo ×1 at 0.3333 0.6667 0.2801
Mo ×1 at 0.3333 0.6667 0.6571
Se ×1 at 0.0000 0.0000 0.7068
Se ×1 at 0.3333 0.6667 0.4153
Se ×1 at 0.3333 0.6667 0.5148
Se ×1 at 0.0000 0.0000 0.6072
S ×1 at 0.0000 0.0000 0.3257
S ×1 at 0.3333 0.6667 0.0552
S ×1 at 0.3333 0.6667 0.1462
S ×1 at 0.0000 0.0000 0.2346
Volume 75.6 Å³ per formula unit, formation energy -2.49 eV per formula unit
Same arrangement of atoms: WSeS

MoSeS
Space group P-6m2 (No. 187), 6 atoms in the conventional cell
Cell: a = 3.210 Å, c = 12.584 Å
Mo ×1 at 0.0000 0.0000 0.5000
Mo ×1 at 0.6667 0.3333 0.0000
Se ×2 at 0.0000 0.0000 0.1342
S ×2 at 0.6667 0.3333 0.6227
Volume 56.1 Å³ per formula unit, formation energy -2.55 eV per formula unit